## Polymorphs of CaMg6NbO8 (calculated, ±10 kJ/mol)

1) P4/mmm, 166.6 Å³ per formula unit, energy above the lowest 78.7 kJ/mol; a = 4.364 Å, c = 8.748 Å
   Ca: 6 O at 2.18 Å
   Mg: 6 O at 2.17–2.20 Å
   Nb: 6 O at 2.18 Å
   O: 0 to 2 Nb at 2.18 Å, 4 to 6 Mg at 2.17–2.20 Å, 0 to 2 Ca at 2.18 Å

2) P4/mmm, 163.9 Å³ per formula unit, energy above the lowest 0.0 kJ/mol; a = 4.352 Å, c = 8.656 Å
   Ca: 6 O at 2.18–2.30 Å
   Mg: 6 O at 2.03–2.26 Å
   Nb: 6 O at 2.18–2.28 Å
   O: 2 to 6 Mg at 2.03–2.26 Å, 0 to 2 Ca at 2.18–2.30 Å, 0 to 2 Nb at 2.18–2.28 Å

* * *

## Polymorphs of CaMg6Sb (±7 meV/atom)

A) Amm2, 196.1 Å³ per formula unit, energy above the lowest 11 meV/atom; a = 5.130 Å, b = 6.579 Å, c = 11.622 Å
   Ca (0.000, 0.000, 0.182): 2 Sb at 3.20 Å, 10 Mg at 3.30–3.37 Å
   Mg (0.000, 0.736, 0.425): 8 Mg at 3.09–3.47 Å, 2 Sb at 3.23 Å, 2 Ca at 3.32–3.37 Å
   Mg (0.000, 0.500, 0.158): 10 Mg at 3.17–3.47 Å, 2 Ca at 3.30 Å
   Mg (0.500, 0.259, 0.072): 1 Sb at 3.06 Å, 8 Mg at 3.09–3.41 Å, 2 Ca at 3.33 Å
   Mg (0.500, 0.500, 0.318): 10 Mg at 3.17–3.41 Å, 2 Sb at 3.31 Å
   Sb (0.500, 0.000, 0.347): 8 Mg at 3.06–3.31 Å, 2 Ca at 3.20 Å

B) Amm2, 194.7 Å³ per formula unit, energy above the lowest 0 meV/atom; a = 5.294 Å, b = 6.248 Å, c = 11.774 Å
   Ca (0.000, 0.000, 0.175): 2 Sb at 3.13 Å, 10 Mg at 3.29–3.37 Å
   Mg (0.000, 0.250, 0.421): 8 Mg at 3.12–3.25 Å, 2 Sb at 3.23–3.44 Å, 2 Ca at 3.30–3.37 Å
   Mg (0.500, 0.750, 0.074): 8 Mg at 3.12–3.51 Å, 2 Sb at 3.24 Å, 2 Ca at 3.29 Å
   Mg (0.500, 0.000, 0.341): 10 Mg at 3.13–3.51 Å, 2 Ca at 3.30 Å
   Mg (0.500, 0.500, 0.332): 10 Mg at 3.13–3.41 Å, 2 Sb at 3.33 Å
   Sb (0.000, 0.500, 0.161): 2 Ca at 3.13 Å, 10 Mg at 3.23–3.44 Å

* * *

## Polymorphs of CaMg6Sn (±5 kJ/mol)

a) Amm2, 194.1 Å³ per formula unit, energy above the lowest 0.0 kJ/mol
   Ca: 2 Sn at 3.18 Å, 10 Mg at 3.25–3.38 Å
   Mg: 8 Mg at 3.17–3.23 Å, 2 Sn at 3.26–3.44 Å, 2 Ca at 3.31–3.38 Å
   Mg: 8 Mg at 3.16–3.51 Å, 2 Sn at 3.20 Å, 2 Ca at 3.26 Å
   Mg: 10 Mg at 3.18–3.51 Å, 2 Ca at 3.25 Å
   Mg: 10 Mg at 3.18–3.37 Å, 2 Sn at 3.25 Å
   Sn: 2 Ca at 3.18 Å, 10 Mg at 3.20–3.44 Å
b) Amm2, 195.2 Å³ per formula unit, energy above the lowest 7.8 kJ/mol
   Ca: 2 Sn at 3.18 Å, 10 Mg at 3.29–3.35 Å
   Mg: 8 Mg at 3.11–3.43 Å, 2 Sn at 3.21 Å, 2 Ca at 3.31–3.35 Å
   Mg: 10 Mg at 3.17–3.43 Å, 2 Ca at 3.30 Å
   Mg: 8 Mg at 3.11–3.43 Å, 1 Sn at 3.16 Å, 2 Ca at 3.29 Å
   Mg: 10 Mg at 3.18–3.37 Å, 2 Sn at 3.30 Å
   Sn: 8 Mg at 3.16–3.30 Å, 2 Ca at 3.18 Å

* * *

## Polymorphs of CaMg6Ti (±1.2 kcal/mol)

1) P4/mmm, 188.0 Å³ per formula unit, relative energy 0.0 kcal/mol
   Ca: 12 Mg at 3.25–3.32 Å
   Mg: 8 Mg at 3.20 Å, 2 Ti at 3.25 Å, 2 Ca at 3.25 Å
   Mg: 8 Mg at 3.01–3.49 Å, 2 Ti at 3.08 Å, 2 Ca at 3.32 Å
   Ti: 12 Mg at 3.08–3.25 Å

2) P-6m2, 186.0 Å³ per formula unit, relative energy 2.8 kcal/mol
   Ca: 12 Mg at 3.21–3.24 Å
   Mg: 8 Mg at 3.12–3.36 Å, 2 Ti at 3.13 Å, 2 Ca at 3.24 Å
   Mg: 8 Mg at 3.13–3.36 Å, 2 Ca at 3.21 Å, 2 Ti at 3.24 Å
   Ti: 12 Mg at 3.13–3.24 Å

* * *

## Polymorphs of CaMg6TiO8 (±2 kcal/mol)

a) P4/mmm, 160.8 Å³ per formula unit, energy above the lowest 0.0 kcal/mol
   Ca: 6 O at 2.16–2.28 Å
   Mg: 6 O at 2.01–2.22 Å
   Ti: 6 O at 2.16–2.21 Å
   O: 2 to 6 Mg at 2.01–2.22 Å, 0 to 2 Ca at 2.16–2.28 Å, 0 to 2 Ti at 2.16–2.21 Å
b) P4/mmm, 161.9 Å³ per formula unit, energy above the lowest 9.2 kcal/mol
   Ca: 6 O at 2.16–2.22 Å
   Mg: 6 O at 2.12–2.19 Å
   Ti: 6 O at 2.09–2.16 Å
   O: 0 to 2 Ti at 2.09–2.16 Å, 4 to 6 Mg at 2.12–2.19 Å, 0 to 2 Ca at 2.16–2.22 Å

* * *

## Polymorphs of CaMg6Y (±5 kJ/mol)

a) P4/mmm, 207.9 Å³ per formula unit, relative energy 8.2 kJ/mol; a = 6.679 Å, c = 4.661 Å
   Ca (0.000, 0.000, 0.500): 12 Mg at 3.34–3.36 Å
   Y (0.500, 0.500, 0.500): 12 Mg at 3.27–3.34 Å, 2 Y at 4.66 Å
   Mg (0.000, 0.500, 0.500): 8 Mg at 3.32 Å, 2 Y at 3.34 Å, 2 Ca at 3.34 Å
   Mg (0.743, 0.257, 0.000): 8 Mg at 3.25–3.43 Å, 2 Y at 3.27 Å, 2 Ca at 3.36 Å
b) Amm2, 206.0 Å³ per formula unit, relative energy 0.0 kJ/mol; a = 5.204 Å, b = 6.915 Å, c = 11.451 Å
   Ca (0.500, 0.000, 0.903): 12 Mg at 3.31–3.46 Å, 2 Y at 4.38 Å
   Y (0.000, 0.000, 0.596): 12 Mg at 3.27–3.46 Å, 2 Ca at 4.38 Å
   Mg (0.500, 0.266, 0.662): 7 Mg at 3.18–3.35 Å, 2 Y at 3.27 Å, 2 Ca at 3.32–3.38 Å
   Mg (0.500, 0.000, 0.418): 8 Mg at 3.18–3.35 Å, 2 Y at 3.30 Å, 2 Ca at 3.46 Å
   Mg (0.000, 0.226, 0.336): 7 Mg at 3.13–3.46 Å, 2 Ca at 3.31 Å, 2 Y at 3.34–3.36 Å
   Mg (0.000, 0.000, 0.088): 8 Mg at 3.18–3.46 Å, 2 Ca at 3.36 Å, 2 Y at 3.46 Å